Relaxed crystal structures (computed, ±1.2 kcal/mol per atom)

### ZnCuCO5
Space group P2_1/c (No. 14), 32 atoms in the conventional cell
Cell: a = 3.297 Å, b = 8.645 Å, c = 12.304 Å, β = 102.87 °
Zn ×4 at 0.6614 0.2492 0.4053; neighbours 5 O at 2.01–2.06 Å
Cu ×4 at 0.9744 0.0235 0.2194; neighbours 4 O at 1.82–1.87 Å
C ×4 at 0.6506 0.2944 0.1383; neighbours 3 O at 1.24–1.31 Å
O ×4 at 0.5409 0.1498 0.1455; neighbours 1 C at 1.31 Å, 1 Cu at 1.87 Å
O ×4 at 0.6137 0.3813 0.2228; neighbours 1 C at 1.31 Å, 1 Cu at 1.85 Å
O ×4 at 0.7760 0.3458 0.0578; neighbours 1 C at 1.24 Å, 1 Zn at 2.01 Å
O ×4 at 0.1090 0.1390 0.3456; neighbours 1 Cu at 1.82 Å, 2 Zn at 2.03 Å
O ×4 at 0.1574 0.3908 0.3994; neighbours 1 Cu at 1.83 Å, 2 Zn at 2.05 Å
Volume 85.5 Å³ per formula unit, formation energy -172 kcal/mol

### TiAu4
Space group I4/m (No. 87), 10 atoms in the conventional cell
Cell: a = 6.420 Å, c = 3.972 Å
Ti ×2 at 0.0000 0.0000 0.0000; neighbours 12 Au at 2.83–2.86 Å, 2 Ti at 3.97 Å
Au ×8 at 0.7952 0.6043 0.0000; neighbours 9 Au at 2.79–2.95 Å, 3 Ti at 2.83–2.86 Å
Volume 81.9 Å³ per formula unit, formation energy -34 kcal/mol
Same arrangement of atoms: YbAu4, TmAu4, HoAu4, MoNi4

### LiFe2B2O6
Space group P1 (No. 1), 44 atoms in the conventional cell
Cell: a = 5.149 Å, b = 8.919 Å, c = 9.899 Å, α = 89.82 °, β = 89.81 °, γ = 89.57 °
Li ×1 at 0.1745 0.1647 0.1444; neighbours 4 O at 1.88–2.20 Å
Li ×1 at 0.3334 0.3299 0.4139; neighbours 4 O at 1.91–2.07 Å
Li ×1 at 0.3325 0.3289 0.9006; neighbours 4 O at 1.91–2.21 Å
Li ×1 at 0.6639 0.6728 0.6493; neighbours 4 O at 1.87–2.06 Å
Fe ×1 at 0.1548 0.8466 0.6341; neighbours 5 O at 1.88–2.07 Å
Fe ×1 at 0.1885 0.5030 0.1362; neighbours 5 O at 1.98–2.21 Å
Fe ×1 at 0.2963 0.9947 0.8757; neighbours 5 O at 1.95–2.15 Å
Fe ×1 at 0.3398 0.6745 0.3739; neighbours 5 O at 1.86–2.12 Å
Fe ×1 at 0.6875 0.3332 0.6329; neighbours 5 O at 1.90–2.10 Å
Fe ×1 at 0.6654 0.9902 0.1241; neighbours 5 O at 1.83–2.03 Å
Fe ×1 at 0.8461 0.1425 0.3830; neighbours 5 O at 1.94–2.18 Å
Fe ×1 at 0.8243 0.5155 0.8979; neighbours 5 O at 1.89–2.47 Å
B ×1 at 0.1776 0.5077 0.6195; neighbours 3 O at 1.36–1.40 Å
B ×1 at 0.1551 0.8341 0.1304; neighbours 3 O at 1.34–1.40 Å
B ×1 at 0.3474 0.9999 0.3742; neighbours 3 O at 1.36–1.39 Å
B ×1 at 0.3231 0.6611 0.8659; neighbours 3 O at 1.34–1.39 Å
B ×1 at 0.6560 0.9978 0.6324; neighbours 3 O at 1.35–1.38 Å
B ×1 at 0.6770 0.3217 0.1299; neighbours 3 O at 1.36–1.40 Å
B ×1 at 0.8363 0.4944 0.3848; neighbours 3 O at 1.35–1.41 Å
B ×1 at 0.8164 0.1754 0.8845; neighbours 3 O at 1.36–1.41 Å
O ×1 at 0.1038 0.4973 0.3552; neighbours 1 B at 1.41 Å, 1 Li at 1.98 Å, 2 Fe at 2.01–2.21 Å
O ×1 at 0.0794 0.1739 0.8947; neighbours 1 B at 1.36 Å, 1 Li at 1.91 Å, 1 Fe at 1.95 Å
O ×1 at 0.1753 0.7864 0.8314; neighbours 1 B at 1.39 Å, 2 Fe at 2.01 Å
O ×1 at 0.2282 0.8752 0.4297; neighbours 1 B at 1.39 Å, 2 Fe at 1.96–2.07 Å
O ×1 at 0.2212 0.1345 0.3635; neighbours 1 B at 1.36 Å, 2 Li at 1.91–2.20 Å, 1 Fe at 1.94 Å
O ×1 at 0.2041 0.5367 0.9229; neighbours 1 B at 1.39 Å, 1 Li at 1.98 Å, 2 Fe at 1.98–2.13 Å
O ×1 at 0.3288 0.3818 0.6173; neighbours 1 B at 1.36 Å, 1 Fe at 1.90 Å, 1 Li at 2.07 Å
O ×1 at 0.2958 0.9601 0.0908; neighbours 1 B at 1.40 Å, 2 Fe at 1.95–2.15 Å, 1 Li at 2.00 Å
O ×1 at 0.2868 0.6454 0.5845; neighbours 1 B at 1.40 Å, 2 Fe at 1.98–2.12 Å, 1 Li at 2.06 Å
O ×1 at 0.2911 0.7125 0.1811; neighbours 1 B at 1.38 Å, 2 Fe at 1.95–2.00 Å
O ×1 at 0.4109 0.3225 0.1195; neighbours 1 B at 1.37 Å, 2 Li at 1.88–2.21 Å, 1 Fe at 1.98 Å
O ×1 at 0.3992 0.0011 0.6724; neighbours 1 B at 1.38 Å, 2 Fe at 1.91–2.08 Å
O ×1 at 0.5961 0.9844 0.3259; neighbours 1 B at 1.37 Å, 2 Fe at 2.00–2.03 Å
O ×1 at 0.5784 0.6583 0.8374; neighbours 1 B at 1.34 Å, 1 Fe at 1.89 Å, 1 Li at 1.92 Å
O ×1 at 0.6887 0.3029 0.8325; neighbours 1 B at 1.41 Å, 1 Li at 1.96 Å, 2 Fe at 1.99–2.13 Å
O ×1 at 0.7266 0.3579 0.4230; neighbours 1 B at 1.40 Å, 1 Li at 2.04 Å, 2 Fe at 2.05–2.10 Å
O ×1 at 0.6884 0.6198 0.3839; neighbours 1 B at 1.35 Å, 1 Fe at 1.86 Å
O ×1 at 0.6635 0.0590 0.9285; neighbours 1 B at 1.38 Å, 2 Fe at 2.03–2.05 Å
O ×1 at 0.8191 0.4447 0.0973; neighbours 1 B at 1.36 Å, 2 Fe at 2.01–2.07 Å
O ×1 at 0.7924 0.8675 0.6270; neighbours 1 B at 1.35 Å, 1 Li at 1.87 Å, 1 Fe at 1.88 Å
O ×1 at 0.7721 0.1294 0.5918; neighbours 1 B at 1.38 Å, 2 Fe at 1.91–2.10 Å
O ×1 at 0.8065 0.1896 0.1676; neighbours 1 B at 1.40 Å, 1 Li at 1.92 Å, 2 Fe at 1.98–2.18 Å
O ×1 at 0.8960 0.8329 0.1192; neighbours 1 B at 1.34 Å, 1 Fe at 1.83 Å
O ×1 at 0.9184 0.5035 0.6535; neighbours 1 B at 1.38 Å, 2 Fe at 1.95–2.47 Å, 1 Li at 1.99 Å
Volume 113.6 Å³ per formula unit, formation energy -552 kcal/mol

### Tm3Ni8Al
Space group P6_3/mmc (No. 194), 24 atoms in the conventional cell
Cell: a = 5.011 Å, c = 15.874 Å
Tm ×4 at 0.6667 0.3333 0.4553; neighbours 9 Ni at 2.81–3.05 Å, 3 Al at 2.98 Å, 4 Tm at 3.22–3.26 Å
Tm ×2 at 0.6667 0.3333 0.2500; neighbours 18 Ni at 2.89–3.20 Å, 2 Tm at 3.26 Å
Al ×2 at 0.0000 0.0000 0.0000; neighbours 6 Ni at 2.47 Å, 6 Tm at 2.98 Å
Ni ×12 at 0.8312 0.6624 0.8749; neighbours 6 Ni at 2.44–2.54 Å, 1 Al at 2.47 Å, 5 Tm at 2.81–3.20 Å
Ni ×2 at 0.6667 0.3333 0.7500; neighbours 9 Ni at 2.44–2.89 Å, 3 Tm at 2.89 Å
Ni ×2 at 0.0000 0.0000 0.7500; neighbours 9 Ni at 2.47–2.89 Å, 3 Tm at 2.89 Å
Volume 172.6 Å³ per formula unit, formation energy -128 kcal/mol
Same arrangement of atoms: Pr3Ni8Al, Ho3Ni8Al, Nd3Ni8Al, Lu3Ni8Al

---

Relaxed crystal structures (±0.05 eV per atom)

### Mg6BiNbO8
Space group Cm (No. 8), 32 atoms in the conventional cell
Cell: a = 5.863 Å, b = 5.832 Å, c = 11.204 Å, β = 92.19 °
Mg ×2 at 0.0030 0.5000 0.9806
Mg ×2 at 0.9915 0.5000 0.5816
Mg ×4 at 0.2362 0.2461 0.7638
Mg ×4 at 0.7684 0.7474 0.1976
Nb ×2 at 0.5016 0.5000 0.9840
Bi ×2 at 0.5546 0.5000 0.4465
O ×2 at 0.4862 0.5000 0.8024
O ×2 at 0.5130 0.5000 0.1744
O ×2 at 0.9906 0.5000 0.7904
O ×2 at 0.0181 0.5000 0.1688
O ×4 at 0.7524 0.7491 0.9851
O ×4 at 0.2144 0.2354 0.5890
Volume 191.4 Å³ per formula unit, formation energy -38.91 eV per formula unit

### Cs5S4O16
Space group P2_1 (No. 4), 50 atoms in the conventional cell
Cell: a = 6.102 Å, b = 29.676 Å, c = 6.114 Å, β = 119.85 °
Cs ×2 at 0.9942 0.2309 0.9920
Cs ×2 at 0.6187 0.1248 0.3075
Cs ×2 at 0.2871 0.8636 0.6464
Cs ×2 at 0.2784 0.0333 0.6360
Cs ×2 at 0.6077 0.9783 0.2967
S ×2 at 0.9440 0.0688 0.9681
S ×2 at 0.9340 0.9324 0.9510
S ×2 at 0.6467 0.8179 0.3270
S ×2 at 0.3404 0.1873 0.6666
O ×2 at 0.9384 0.1183 0.9656
O ×2 at 0.9610 0.8825 0.0127
O ×2 at 0.2092 0.0524 0.1004
O ×2 at 0.6709 0.9455 0.8185
O ×2 at 0.8138 0.0511 0.1009
O ×2 at 0.0677 0.9463 0.2216
O ×2 at 0.9297 0.4447 0.1772
O ×2 at 0.1856 0.5512 0.2941
O ×2 at 0.6838 0.8674 0.3926
O ×2 at 0.3051 0.1370 0.6403
O ×2 at 0.6728 0.8057 0.5795
O ×2 at 0.0598 0.1957 0.5268
O ×2 at 0.3976 0.8087 0.1206
O ×2 at 0.4583 0.2018 0.9254
O ×2 at 0.5401 0.7047 0.4686
O ×2 at 0.1499 0.2996 0.7004
Volume 480.1 Å³ per formula unit, formation energy -43.15 eV per formula unit

### Na2MgNb2O6
Space group P1 (No. 1), 11 atoms in the conventional cell
Cell: a = 5.186 Å, b = 5.221 Å, c = 5.866 Å, α = 68.07 °, β = 65.13 °, γ = 61.89 °
Na ×1 at 0.4936 0.4867 0.5278
Na ×1 at 0.6349 0.6481 0.0831
Mg ×1 at 0.3123 0.3169 0.0471
Nb ×1 at 0.1087 0.1179 0.6072
Nb ×1 at 0.8376 0.8393 0.5361
O ×1 at 0.1715 0.5477 0.3427
O ×1 at 0.5136 0.9581 0.3429
O ×1 at 0.9427 0.1989 0.3108
O ×1 at 0.7476 0.4063 0.7817
O ×1 at 0.4380 0.0488 0.7830
O ×1 at 0.0745 0.7147 0.8042
Volume 124.0 Å³ per formula unit, formation energy -27.43 eV per formula unit

### Eu2HgIn
Space group Fm-3m (No. 225), 16 atoms in the conventional cell
Cell: a = 7.833 Å
Eu ×8 at 0.2500 0.2500 0.2500
In ×4 at 0.5000 0.0000 0.5000
Hg ×4 at 0.0000 0.5000 0.0000
Volume 120.1 Å³ per formula unit, formation energy -2.35 eV per formula unit